## Crystal structures (computed, ±4 kJ/mol per atom)

Hg4UAs2Cl6
Space group Pbca (No. 61), 104 atoms in the conventional cell
Cell: a = 13.312 Å, b = 13.626 Å, c = 16.797 Å
U ×8 at 0.6986 0.4904 0.1148
Hg ×8 at 0.4120 0.0109 0.1449
Hg ×8 at 0.0206 0.2084 0.4986
Hg ×8 at 0.4745 0.7575 0.2489
Hg ×8 at 0.2280 0.7342 0.6281
As ×8 at 0.9004 0.6694 0.8718
As ×8 at 0.4397 0.3097 0.6333
Cl ×8 at 0.2709 0.9240 0.7577
Cl ×8 at 0.9807 0.5158 0.6801
Cl ×8 at 0.7599 0.8247 0.1848
Cl ×8 at 0.3408 0.3428 0.9561
Cl ×8 at 0.8797 0.4901 0.0507
Cl ×8 at 0.6400 0.3945 0.9880
Volume 380.8 Å³ per formula unit, formation energy -1344 kJ/mol

Pb4As2S6ICl
Space group Pmn2_1 (No. 31), 28 atoms in the conventional cell
Cell: a = 6.602 Å, b = 11.441 Å, c = 9.430 Å
As ×2 at 0.0000 0.1737 0.9514
As ×2 at 0.0000 0.6728 0.5221
Pb ×2 at 0.0000 0.3736 0.2891
Pb ×2 at 0.5000 0.1277 0.6810
Pb ×2 at 0.0000 0.4311 0.7695
Pb ×2 at 0.5000 0.0831 0.2202
S ×4 at 0.2481 0.9532 0.4051
S ×4 at 0.7497 0.4552 0.0708
S ×2 at 0.5000 0.8488 0.6877
S ×2 at 0.0000 0.6505 0.2867
I ×2 at 0.5000 0.7941 0.0843
Cl ×2 at 0.0000 0.7093 0.8746
Volume 356.1 Å³ per formula unit, formation energy -667 kJ/mol

K3AsCl6
Space group Fm-3m (No. 225), 40 atoms in the conventional cell
Cell: a = 10.661 Å
K ×8 at 0.2500 0.7500 0.2500
K ×4 at 0.5000 0.0000 0.0000
As ×4 at 0.5000 0.0000 0.5000
Cl ×24 at 0.2307 0.0000 0.0000
Volume 303.0 Å³ per formula unit, formation energy -1528 kJ/mol
Same arrangement of atoms: Rb3AlCl6, Rb3YBr6, Na3CoF6, Rb3TmCl6

Rb2KAsCl6
Space group Fm-3m (No. 225), 40 atoms in the conventional cell
Cell: a = 10.696 Å
K ×4 at 0.0000 0.0000 0.0000
Rb ×8 at 0.7500 0.7500 0.2500
As ×4 at 0.0000 0.0000 0.5000
Cl ×24 at 0.7303 0.5000 0.5000
Volume 306.0 Å³ per formula unit, formation energy -1582 kJ/mol
Same arrangement of atoms: Cs2AgGaBr6, Rb2TlAlBr6, Cs2KLuCl6, Sr2SmWO6

As4N2Cl2O7
Space group P-1 (No. 2), 15 atoms in the conventional cell
Cell: a = 5.225 Å, b = 5.227 Å, c = 12.372 Å, α = 93.24 °, β = 90.42 °, γ = 117.72 °
As ×2 at 0.2726 0.6370 0.2013
As ×2 at 0.6231 0.2820 0.1880
N ×2 at 0.4952 0.5196 0.5438
Cl ×2 at 0.8439 0.1005 0.3216
O ×2 at 0.4271 0.9451 0.1190
O ×2 at 0.4359 0.4513 0.1290
O ×2 at 0.9403 0.4607 0.1194
O ×1 at 0.0000 0.0000 0.0000
Volume 298.4 Å³ per formula unit, formation energy -899 kJ/mol

Na3AsCl6
Space group Fm-3m (No. 225), 40 atoms in the conventional cell
Cell: a = 10.153 Å
Na ×8 at 0.2500 0.2500 0.7500
Na ×4 at 0.5000 0.0000 0.0000
As ×4 at 0.0000 0.0000 0.0000
Cl ×24 at 0.2415 0.5000 0.5000
Volume 261.6 Å³ per formula unit, formation energy -1354 kJ/mol
Same arrangement of atoms: Li3GaF6, Na3YI6, Na3SbF6, Li3InF6

* * *

## Crystal structure (±0.03 eV/atom)

### Rb2NaAsCl6
Space group Fm-3m (No. 225), 40 atoms in the conventional cell
Cell: a = 10.266 Å
Rb ×8 at 0.2500 0.7500 0.7500
Na ×4 at 0.0000 0.0000 0.0000
As ×4 at 0.0000 0.5000 0.0000
Cl ×24 at 0.2401 0.0000 0.5000
Volume 270.5 Å³ per formula unit, formation energy -1.650 eV/atom
Same arrangement of atoms: Rb2AgSbF6, Cs2YAuCl6, Cs2HgSbI6, Cs2LiScCl6